Crystal structures (calculated, machine-learned potential, ±1.2 kcal/mol per atom)

### Zn3P2
Space group P4_2/nmc (No. 137), 40 atoms in the conventional cell, origin choice 2
Cell: a = 8.062 Å, c = 11.371 Å
Zn ×8 at 0.2500 0.9675 0.8564
Zn ×8 at 0.2500 0.0326 0.1335
Zn ×8 at 0.2500 0.9963 0.3963
P ×4 at 0.2500 0.7500 0.9966
P ×4 at 0.2500 0.2500 0.9942
P ×8 at 0.5045 0.0045 0.7500
Volume 92.4 Å³ per formula unit, formation energy -30 kcal/mol

---

### Na5LuSi4O12
Space group R32 (No. 155), 396 atoms in the conventional cell
Cell: a = 21.935 Å, c = 12.444 Å
Na ×18 at 0.5730 0.5459 0.8525
Na ×18 at 0.5212 0.0040 0.6642
Na ×6 at 0.3333 0.6667 0.4131
Na ×18 at 0.9358 0.0625 0.4054
Na ×9 at 0.6667 0.0491 0.3333
Na ×18 at 0.4064 0.6006 0.7747
Na ×3 at 0.3333 0.6667 0.6667
Lu ×9 at 0.6667 0.5833 0.3333
Lu ×9 at 0.5796 0.9129 0.1667
Si ×18 at 0.8167 0.9058 0.3666
Si ×18 at 0.7632 0.7865 0.7237
Si ×18 at 0.4291 0.8494 0.5382
Si ×18 at 0.6891 0.1161 0.5545
O ×18 at 0.4327 0.7199 0.7850
O ×18 at 0.7497 0.5554 0.3041
O ×18 at 0.5889 0.1204 0.0788
O ×18 at 0.7581 0.0204 0.3238
O ×18 at 0.6993 0.1511 0.2008
O ×18 at 0.4634 0.5883 0.4216
O ×18 at 0.6911 0.7591 0.6590
O ×18 at 0.4699 0.8868 0.1382
O ×18 at 0.6852 0.5908 0.5070
O ×18 at 0.7528 0.0641 0.8452
O ×18 at 0.7158 0.4337 0.7029
O ×18 at 0.8198 0.7870 0.6358
Volume 288.1 Å³ per formula unit, formation energy -1499 kcal/mol

---

### Mg3As2
Space group Pn-3m (No. 224), 10 atoms in the conventional cell, origin choice 2
Cell: a = 6.139 Å
Mg ×6 at 0.7500 0.2500 0.2500
As ×4 at 0.0000 0.0000 0.0000
Volume 115.7 Å³ per formula unit, formation energy -70 kcal/mol

---

### LiCo3O4
Space group I4/mmm (No. 139), 16 atoms in the conventional cell
Cell: a = 4.148 Å, c = 8.235 Å
Li ×2 at 0.0000 0.0000 0.0000
Co ×4 at 0.0000 0.5000 0.7500
Co ×2 at 0.0000 0.0000 0.5000
O ×4 at 0.0000 0.5000 0.5000
O ×4 at 0.5000 0.5000 0.7587
Volume 70.8 Å³ per formula unit, formation energy -258 kcal/mol

---

### CeCo2As2
Space group I4/mmm (No. 139), 10 atoms in the conventional cell
Cell: a = 4.046 Å, c = 10.065 Å
Ce ×2 at 0.0000 0.0000 0.0000
Co ×4 at 0.5000 0.0000 0.7500
As ×4 at 0.5000 0.5000 0.8672
Volume 82.4 Å³ per formula unit, formation energy -99 kcal/mol

---

### CuCrTiS4
Space group P1 (No. 1), 28 atoms in the conventional cell
Cell: a = 5.881 Å, b = 6.935 Å, c = 12.417 Å, α = 73.79 °, β = 89.86 °, γ = 89.84 °
Ti ×1 at 0.0023 0.4814 0.7535
Ti ×1 at 0.5024 0.7639 0.7484
Ti ×1 at 0.4959 0.2655 0.2491
Ti ×1 at 0.4946 0.7685 0.2480
Cr ×1 at 0.0022 0.9976 0.7516
Cr ×1 at 0.9974 0.9980 0.2493
Cr ×1 at 0.9987 0.4935 0.2510
Cr ×1 at 0.5033 0.2505 0.7494
Cu ×1 at 0.4166 0.9819 0.0060
Cu ×1 at 0.5828 0.5152 0.4975
Cu ×1 at 0.0712 0.0103 0.5015
Cu ×1 at 0.9256 0.4924 0.9962
S ×1 at 0.8421 0.8030 0.6365
S ×1 at 0.8341 0.1921 0.3634
S ×1 at 0.1724 0.1837 0.8682
S ×1 at 0.1573 0.8041 0.1355
S ×1 at 0.1673 0.6959 0.8658
S ×1 at 0.1609 0.3010 0.1352
S ×1 at 0.8363 0.3080 0.6332
S ×1 at 0.8355 0.6882 0.3630
S ×1 at 0.6672 0.9425 0.8659
S ×1 at 0.6655 0.0629 0.1323
S ×1 at 0.3405 0.5588 0.6353
S ×1 at 0.3325 0.4384 0.3672
S ×1 at 0.3338 0.0605 0.6330
S ×1 at 0.3291 0.9433 0.3672
S ×1 at 0.6637 0.4426 0.8658
S ×1 at 0.6689 0.5564 0.1310
Volume 121.6 Å³ per formula unit, formation energy -162 kcal/mol

---

### PrScGe
Space group I4/mmm (No. 139), 12 atoms in the conventional cell
Cell: a = 4.303 Å, c = 15.883 Å
Pr ×4 at 0.5000 0.5000 0.1763
Sc ×4 at 0.5000 0.0000 0.5000
Ge ×4 at 0.0000 0.0000 0.1226
Volume 73.5 Å³ per formula unit, formation energy -56 kcal/mol

---

### Li4Co3Mn3Sb2O16
Space group P1 (No. 1), 56 atoms in the conventional cell
Cell: a = 5.769 Å, b = 5.780 Å, c = 18.923 Å, α = 89.12 °, β = 89.13 °, γ = 60.49 °
Li ×1 at 0.6580 0.6799 0.4530
Li ×1 at 0.6793 0.6665 0.9537
Li ×1 at 0.9971 0.9926 0.4951
Li ×1 at 0.9927 0.0056 0.9959
Li ×1 at 0.0214 0.9716 0.2444
Li ×1 at 0.9612 0.0271 0.7448
Li ×1 at 0.3581 0.3133 0.1994
Li ×1 at 0.3058 0.3585 0.7005
Mn ×1 at 0.3239 0.8383 0.6072
Mn ×1 at 0.1832 0.1547 0.3552
Mn ×1 at 0.1875 0.6423 0.3580
Mn ×1 at 0.3505 0.8217 0.1060
Mn ×1 at 0.1546 0.1844 0.8571
Mn ×1 at 0.1548 0.6776 0.8568
Co ×1 at 0.6738 0.1539 0.3559
Co ×1 at 0.6434 0.1861 0.8585
Co ×1 at 0.8444 0.3299 0.1067
Co ×1 at 0.8130 0.3499 0.6070
Co ×1 at 0.8440 0.8193 0.1072
Co ×1 at 0.8138 0.8383 0.6071
Sb ×1 at 0.7003 0.6352 0.2419
Sb ×1 at 0.6415 0.6898 0.7436
Sb ×1 at 0.3339 0.3280 0.4951
Sb ×1 at 0.3470 0.3298 0.9954
O ×1 at 0.9874 0.5014 0.1636
O ×1 at 0.9408 0.5507 0.6742
O ×1 at 0.6778 0.6599 0.0577
O ×1 at 0.6395 0.6926 0.5552
O ×1 at 0.0165 0.9872 0.1510
O ×1 at 0.9922 0.9937 0.6523
O ×1 at 0.0295 0.9735 0.4012
O ×1 at 0.9829 0.0134 0.9015
O ×1 at 0.6810 0.1586 0.0528
O ×1 at 0.6693 0.1547 0.5454
O ×1 at 0.3616 0.7889 0.2957
O ×1 at 0.3001 0.8633 0.7965
O ×1 at 0.3303 0.3332 0.3039
O ×1 at 0.3189 0.3515 0.8075
O ×1 at 0.0326 0.5069 0.4246
O ×1 at 0.0411 0.4852 0.9229
O ×1 at 0.8739 0.2991 0.2935
O ×1 at 0.7974 0.3540 0.7962
O ×1 at 0.8715 0.7946 0.2976
O ×1 at 0.7910 0.8714 0.7973
O ×1 at 0.5533 0.4850 0.1714
O ×1 at 0.4747 0.5561 0.6739
O ×1 at 0.5545 0.9453 0.1740
O ×1 at 0.4947 0.9840 0.6656
O ×1 at 0.4686 0.0375 0.4234
O ×1 at 0.5018 0.0352 0.9247
O ×1 at 0.4743 0.4937 0.4233
O ×1 at 0.5056 0.4728 0.9242
O ×1 at 0.1664 0.1647 0.0459
O ×1 at 0.1629 0.1578 0.5471
O ×1 at 0.1649 0.6697 0.0455
O ×1 at 0.1596 0.6694 0.5526
Volume 274.5 Å³ per formula unit, formation energy -1199 kcal/mol